# Relaxed crystal structures (computed, ±1.2 kcal/mol per atom)

### NaSrCeFeO6
Space group F-43m (No. 216), 40 atoms in the conventional cell
Cell: a = 8.025 Å
Na ×4 at 0.2500 0.2500 0.2500; neighbours 12 O at 2.84 Å
Sr ×4 at 0.2500 0.2500 0.7500; neighbours 12 O at 2.84 Å
Ce ×4 at 0.5000 0.5000 0.0000; neighbours 6 O at 2.17 Å
Fe ×4 at 0.0000 0.5000 0.0000; neighbours 6 O at 1.85 Å
O ×24 at 0.7700 0.5000 0.0000; neighbours 1 Fe at 1.85 Å, 1 Ce at 2.17 Å, 2 Na at 2.84 Å, 2 Sr at 2.84 Å
Volume 129.2 Å³ per formula unit, formation energy −548 kcal/mol

### CeFeNi4
Space group P-6m2 (No. 187), 6 atoms in the conventional cell
Cell: a = 4.946 Å, c = 3.963 Å
Ce ×1 at 0.0000 0.0000 0.0000; neighbours 3 Fe at 2.86 Å, 15 Ni at 2.86–3.17 Å, 8 Ce at 3.96–4.95 Å
Fe ×1 at 0.3333 0.6667 0.0000; neighbours 9 Ni at 2.45–2.86 Å, 3 Ce at 2.86 Å
Ni ×1 at 0.6667 0.3333 0.0000; neighbours 6 Ni at 2.44 Å, 3 Fe at 2.86 Å, 3 Ce at 2.86 Å
Ni ×3 at 0.9986 0.4993 0.5000; neighbours 6 Ni at 2.44–2.48 Å, 2 Fe at 2.45 Å, 4 Ce at 3.17 Å
Volume 84.0 Å³ per formula unit, formation energy −33 kcal/mol

### CeFeO3
Space group Pnma (No. 62), 20 atoms in the conventional cell
Cell: a = 5.590 Å, b = 7.764 Å, c = 5.469 Å
Ce ×4 at 0.9518 0.2500 0.0100; neighbours 10 O at 2.36–3.23 Å
Fe ×4 at 0.5000 0.5000 0.0000; neighbours 6 O at 2.00–2.02 Å
O ×4 at 0.4775 0.7500 0.0841; neighbours 2 Fe at 2.00 Å, 4 Ce at 2.36–3.23 Å
O ×8 at 0.2061 0.0447 0.2057; neighbours 2 Fe at 2.01 Å, 3 Ce at 2.39–2.72 Å
Volume 59.3 Å³ per formula unit, formation energy −328 kcal/mol

### CeFeO3
Space group Pm-3m (No. 221), 5 atoms in the conventional cell
Cell: a = 3.880 Å
Ce ×1 at 0.0000 0.0000 0.0000; neighbours 12 O at 2.74 Å
Fe ×1 at 0.5000 0.5000 0.5000; neighbours 6 O at 1.94 Å
O ×3 at 0.5000 0.5000 0.0000; neighbours 2 Fe at 1.94 Å, 4 Ce at 2.74 Å
Volume 58.4 Å³ per formula unit, formation energy −315 kcal/mol

### Ce2FeP2O
Space group P4/mmm (No. 123), 6 atoms in the conventional cell
Cell: a = 4.129 Å, c = 9.618 Å
Ce ×2 at 0.5000 0.5000 0.2158; neighbours 1 O at 2.08 Å, 4 P at 2.96 Å, 4 Fe at 4.00 Å
Fe ×1 at 0.0000 0.0000 0.5000; neighbours 2 P at 2.24 Å, 8 Ce at 4.00 Å
P ×2 at 0.0000 0.0000 0.7326; neighbours 1 Fe at 2.24 Å, 4 Ce at 2.96 Å
O ×1 at 0.5000 0.5000 0.0000; neighbours 2 Ce at 2.08 Å
Volume 164.0 Å³ per formula unit, formation energy −178 kcal/mol

### Rb2Ce2Fe4O11
Space group Cmmm (No. 65), 38 atoms in the conventional cell
Cell: a = 7.834 Å, b = 15.411 Å, c = 3.844 Å
Rb ×4 at 0.2500 0.2500 0.5000; neighbours 12 O at 2.74–3.19 Å
Ce ×4 at 0.2330 0.5000 0.5000; neighbours 10 O at 2.41–2.65 Å
Fe ×4 at 0.5000 0.3701 0.0000; neighbours 5 O at 1.85–2.04 Å
Fe ×4 at 0.5000 0.1273 0.0000; neighbours 6 O at 1.90–2.12 Å
O ×8 at 0.2623 0.4063 0.0000; neighbours 2 Fe at 1.94–2.12 Å, 2 Ce at 2.41 Å, 2 Rb at 3.08 Å
O ×4 at 0.5000 0.4136 0.5000; neighbours 2 Fe at 2.04 Å, 2 Ce at 2.48 Å, 2 Rb at 3.19 Å
O ×4 at 0.5000 0.1058 0.5000; neighbours 2 Fe at 1.95 Å, 2 Ce at 2.45 Å, 2 Rb at 2.96 Å
O ×4 at 0.5000 0.2503 0.0000; neighbours 2 Fe at 1.85–1.90 Å, 4 Rb at 2.74 Å
O ×2 at 0.5000 0.0000 0.0000; neighbours 2 Fe at 1.96 Å, 4 Ce at 2.65 Å
Volume 232.1 Å³ per formula unit, formation energy −1017 kcal/mol

### Rb2Ce2Fe4O9
Space group Cmmm (No. 65), 34 atoms in the conventional cell
Cell: a = 7.869 Å, b = 15.395 Å, c = 3.934 Å
Rb ×4 at 0.2432 0.5000 0.5000; neighbours 10 O at 2.82–3.13 Å
Ce ×4 at 0.7500 0.2500 0.5000; neighbours 8 O at 2.45–2.49 Å
Fe ×4 at 0.5000 0.6208 0.0000; neighbours 5 O at 1.86–2.04 Å
Fe ×4 at 0.0000 0.3596 0.0000; neighbours 4 O at 1.97–2.00 Å
O ×8 at 0.2525 0.6532 0.0000; neighbours 2 Fe at 2.00 Å, 2 Ce at 2.47 Å, 2 Rb at 3.07 Å
O ×4 at 0.5000 0.6550 0.5000; neighbours 2 Fe at 2.04 Å, 2 Ce at 2.45 Å, 2 Rb at 3.13 Å
O ×4 at 0.0000 0.3495 0.5000; neighbours 2 Fe at 1.97 Å, 2 Ce at 2.49 Å, 2 Rb at 3.01 Å
O ×2 at 0.5000 0.5000 0.0000; neighbours 2 Fe at 1.86 Å, 4 Rb at 2.82 Å
Volume 238.3 Å³ per formula unit, formation energy −892 kcal/mol

### Ce2Fe12P7
Space group P-6 (No. 174), 21 atoms in the conventional cell
Cell: a = 9.007 Å, c = 3.659 Å
Ce ×1 at 0.3333 0.6667 0.5000; neighbours 9 P at 2.89–3.68 Å, 12 Fe at 2.97–3.21 Å, 2 Ce at 3.66 Å
Ce ×1 at 0.6667 0.3333 0.0000; neighbours 9 P at 2.86–3.73 Å, 12 Fe at 2.96–3.50 Å, 2 Ce at 3.66 Å
Fe ×3 at 0.4278 0.0603 0.5000; neighbours 4 P at 2.26–2.31 Å, 5 Fe at 2.45–2.78 Å, 3 Ce at 2.96–3.21 Å
Fe ×3 at 0.1520 0.2733 0.5000; neighbours 4 P at 2.14–2.28 Å, 7 Fe at 2.45–2.70 Å, 1 Ce at 3.07 Å
Fe ×3 at 0.3828 0.4346 0.0000; neighbours 4 P at 2.27–2.32 Å, 5 Fe at 2.60–2.68 Å, 3 Ce at 2.97–3.11 Å
Fe ×3 at 0.2176 0.0996 0.0000; neighbours 5 P at 2.28–2.54 Å, 9 Fe at 2.61–2.94 Å, 1 Ce at 3.50 Å
P ×3 at 0.4075 0.3002 0.5000; neighbours 7 Fe at 2.19–2.54 Å, 3 Ce at 2.86–3.68 Å
P ×3 at 0.1094 0.3990 0.0000; neighbours 7 Fe at 2.27–2.32 Å, 3 Ce at 2.89–3.73 Å
P ×1 at 0.0000 0.0000 0.5000; neighbours 9 Fe at 2.14–2.50 Å
Volume 257.1 Å³ per formula unit, formation energy −330 kcal/mol

# Relaxed crystal structure (±0.05 eV per atom)

### CePrFe4
Space group F-43m (No. 216), 24 atoms in the conventional cell
Cell: a = 7.376 Å
Ce ×4 at 0.0000 0.0000 0.0000; neighbours 12 Fe at 3.06 Å, 4 Pr at 3.19 Å
Pr ×4 at 0.7500 0.7500 0.7500; neighbours 12 Fe at 3.06 Å, 4 Ce at 3.19 Å
Fe ×16 at 0.1252 0.6252 0.8748; neighbours 6 Fe at 2.60 Å, 3 Ce at 3.06 Å, 3 Pr at 3.06 Å
Volume 100.3 Å³ per formula unit, formation energy 0.01 eV per formula unit
Same arrangement of atoms: MgGdNi4, ZrTaCr4, Mg4CeY, SmPt4In